TlF polymorphs (computed, ±0.3 kcal/mol)

a) I4mm, 42.5 Å³ per formula unit, energy above the lowest 3.2 kcal/mol; a = 3.919 Å, c = 5.540 Å
   Tl (0.000, 0.000, 0.998): 6 F at 2.75–2.80 Å
   F (0.500, 0.500, 0.002): 6 Tl at 2.75–2.80 Å

b) P4/nmm, 41.3 Å³ per formula unit, energy above the lowest 0.3 kcal/mol; a = 3.675 Å, c = 6.115 Å; origin choice 2
   Tl (0.750, 0.750, 0.744): 5 F at 2.39–2.70 Å
   F (0.250, 0.250, 0.864): 5 Tl at 2.39–2.70 Å

c) Pbcm, 41.9 Å³ per formula unit, energy above the lowest 0.0 kcal/mol; a = 6.066 Å, b = 5.515 Å, c = 5.005 Å
   Tl (0.256, 0.511, 0.750): 4 F at 2.41–2.65 Å
   F (0.864, 0.580, 0.750): 4 Tl at 2.41–2.65 Å

* * *

TlFeO2 polymorphs (±0.6 kcal/mol)

1) C2, 63.0 Å³ per formula unit, relative energy 0.0 kcal/mol; a = 9.497 Å, b = 5.475 Å, c = 5.789 Å, β = 123.1 °
   Tl (0.621, 0.999, 0.865): 3 O at 2.60–2.61 Å
   Fe (0.373, 0.500, 0.620): 4 O at 1.84–1.88 Å
   O (0.000, 0.002, 0.000): 2 Fe at 1.84 Å
   O (0.500, 0.652, 0.500): 2 Fe at 1.88 Å, 2 Tl at 2.60 Å
   O (0.326, 0.173, 0.502): 2 Fe at 1.88 Å, 2 Tl at 2.60 Å

2) R32, 63.0 Å³ per formula unit, relative energy 0.0 kcal/mol; a = 5.479 Å, c = 14.545 Å
   O (0.000, 0.000, 0.500): 2 Fe at 1.84 Å
   O (0.986, 0.319, 0.667): 2 Fe at 1.88 Å, 2 Tl at 2.60 Å
   Fe (0.000, 0.000, 0.627): 4 O at 1.84–1.88 Å
   Tl (0.333, 0.667, 0.545): 3 O at 2.60 Å

3) R-3m, 76.6 Å³ per formula unit, relative energy 13.0 kcal/mol; a = 5.800 Å, c = 15.784 Å
   Tl (0.000, 0.000, 0.202): 3 O at 2.67 Å
   Fe (0.333, 0.667, 0.282): 4 O at 1.83–1.86 Å
   O (0.667, 0.833, 0.333): 2 Fe at 1.86 Å, 2 Tl at 2.67 Å
   O (0.333, 0.667, 0.167): 2 Fe at 1.83 Å

* * *

Crystal structure (±0.03 eV/atom)

### NaTl2GaF6
Space group Fm-3m (No. 225), 40 atoms in the conventional cell
Cell: a = 8.369 Å
Na ×4 at 0.5000 0.5000 0.5000; neighbours 6 F at 2.29 Å
Tl ×8 at 0.7500 0.2500 0.7500; neighbours 12 F at 2.97 Å
Ga ×4 at 0.5000 0.0000 0.5000; neighbours 6 F at 1.89 Å
F ×24 at 0.7737 0.5000 0.5000; neighbours 1 Ga at 1.89 Å, 1 Na at 2.29 Å, 4 Tl at 2.97 Å
Volume 146.6 Å³ per formula unit, formation energy -2.559 eV/atom

* * *

K2TlGaA6 (Fm-3m), A = F, Cl and Br (±0.7 kcal/mol per atom)

compound: K2TlGaF6, K2TlGaCl6, K2TlGaBr6
a (Å): 8.895, 10.575, 11.105
volume per formula unit (Å³): 175.9, 295.7, 342.4
energy of formation (kcal/mol): -632, -370, -290

* * *

TlGeF3 polymorphs (±7 meV/atom)

A) P1, 101.7 Å³ per formula unit, energy above the lowest 32 meV/atom; a = 4.600 Å, b = 4.660 Å, c = 4.995 Å, α = 87.8 °, β = 71.9 °, γ = 89.2 °
   Tl (0.115, 0.078, 0.071): 4 F at 2.73–2.98 Å
   Ge (0.479, 0.528, 0.505): 3 F at 1.83 Å
   F (0.485, 0.918, 0.427): 1 Ge at 1.84 Å, 2 Tl at 2.89–2.98 Å
   F (0.532, 0.458, 0.135): 1 Ge at 1.83 Å, 1 Tl at 2.73 Å
   F (0.898, 0.519, 0.423): 1 Ge at 1.84 Å, 1 Tl at 2.73 Å
B) P2_1/m, 97.1 Å³ per formula unit, energy above the lowest 0 meV/atom; a = 4.767 Å, b = 5.850 Å, c = 7.193 Å, β = 104.6 °
   Tl (0.831, 0.250, 0.189): 6 F at 2.82–2.94 Å
   Ge (0.576, 0.250, 0.646): 3 F at 1.82 Å
   F (0.688, 0.029, 0.830): 1 Ge at 1.84 Å, 3 Tl at 2.82–2.94 Å
   F (0.791, 0.750, 0.322): 1 Ge at 1.82 Å

* * *

Crystal structure (±0.05 eV/atom)

Tl2MnH12S2O14
Space group P2_1/c (No. 14), 62 atoms in the conventional cell
Cell: a = 6.198 Å, b = 12.420 Å, c = 9.229 Å, β = 105.88 °
Mn ×2 at 0.5000 0.5000 0.5000
Tl ×4 at 0.8495 0.8511 0.6337
H ×4 at 0.8256 0.5936 0.7255
H ×4 at 0.5950 0.6258 0.7549
H ×4 at 0.4267 0.6026 0.2255
H ×4 at 0.4902 0.6930 0.3488
H ×4 at 0.8521 0.4361 0.4024
H ×4 at 0.8352 0.3510 0.5228
S ×4 at 0.2332 0.6322 0.9092
O ×4 at 0.0868 0.7245 0.9171
O ×4 at 0.2760 0.5679 0.0479
O ×4 at 0.1156 0.5633 0.7804
O ×4 at 0.4468 0.6717 0.8860
O ×4 at 0.6693 0.6121 0.6761
O ×4 at 0.5229 0.6185 0.3269
O ×4 at 0.8114 0.4272 0.4967
Volume 341.7 Å³ per formula unit, formation energy −1.336 eV/atom